Relaxed crystal structures (calculated, ±5 kJ/mol per atom)

Mn6Ni2Al31
Space group Cmcm (No. 63), 156 atoms in the conventional cell
Cell: a = 7.769 Å, b = 23.736 Å, c = 12.338 Å
Mn ×4 at 0.5000 0.9597 0.7500; neighbours 12 Al at 2.46–2.76 Å
Mn ×4 at 0.5000 0.5822 0.7500; neighbours 9 Al at 2.41–2.54 Å
Mn ×8 at 0.0000 0.6418 0.9464; neighbours 12 Al at 2.43–2.97 Å
Mn ×8 at 0.0000 0.9122 0.9205; neighbours 11 Al at 2.51–3.30 Å
Al ×4 at 0.5000 0.6893 0.7500; neighbours 1 Mn at 2.54 Å, 2 Ni at 2.69 Å, 10 Al at 2.86–2.98 Å
Al ×4 at 0.0000 0.8050 0.7500; neighbours 2 Ni at 2.50 Å, 10 Al at 2.72–2.93 Å, 2 Mn at 3.30 Å
Al ×4 at 0.0000 0.6364 0.7500; neighbours 2 Mn at 2.43 Å, 10 Al at 2.82–3.02 Å
Al ×8 at 0.0000 0.6381 0.1497; neighbours 8 Al at 2.48–2.83 Å, 2 Mn at 2.51–2.63 Å, 2 Ni at 2.62 Å
Al ×8 at 0.0000 0.7412 0.0606; neighbours 10 Al at 2.68–3.00 Å, 1 Mn at 2.75 Å, 2 Ni at 2.81 Å
Al ×8 at 0.0000 0.5404 0.8850; neighbours 2 Mn at 2.52 Å, 9 Al at 2.70–2.93 Å
Al ×8 at 0.0000 0.9818 0.0921; neighbours 7 Al at 2.43–2.96 Å, 3 Mn at 2.47–2.68 Å
Al ×8 at 0.2674 0.5148 0.7500; neighbours 2 Mn at 2.41–2.46 Å, 9 Al at 2.66–2.91 Å
Al ×8 at 0.8060 0.9004 0.7500; neighbours 3 Mn at 2.60–2.76 Å, 9 Al at 2.67–3.01 Å, 1 Ni at 2.89 Å
Al ×16 at 0.8102 0.5530 0.0670; neighbours 3 Mn at 2.55–2.97 Å, 10 Al at 2.67–3.01 Å
Al ×16 at 0.8050 0.8282 0.9333; neighbours 2 Mn at 2.51–2.89 Å, 9 Al at 2.58–3.00 Å, 1 Ni at 2.65 Å
Al ×16 at 0.8162 0.7187 0.8740; neighbours 1 Ni at 2.43 Å, 1 Mn at 2.48 Å, 9 Al at 2.70–2.98 Å
Al ×16 at 0.8075 0.8885 0.1075; neighbours 3 Mn at 2.41–2.81 Å, 9 Al at 2.58–3.02 Å
Ni ×8 at 0.3165 0.7853 0.7500; neighbours 11 Al at 2.43–2.89 Å, 1 Ni at 2.85 Å
Volume 568.8 Å³ per formula unit, formation energy -767 kJ/mol

MnAl2O4
Space group Fd-3m (No. 227), 56 atoms in the conventional cell, origin choice 2
Cell: a = 8.178 Å
Mn ×8 at 0.6250 0.6250 0.6250; neighbours 4 O at 2.00 Å
Al ×16 at 0.7500 0.2500 0.5000; neighbours 6 O at 1.92 Å
O ×32 at 0.7664 0.7664 0.7664; neighbours 3 Al at 1.92 Å, 1 Mn at 2.00 Å
Volume 68.4 Å³ per formula unit, formation energy -2099 kJ/mol
Same arrangement of atoms: ZnIn2O4, AgCr2S4, EuY2O4, Zn2PdO4

MnAlO3
Space group P6_3/mmc (No. 194), 10 atoms in the conventional cell
Cell: a = 3.147 Å, c = 11.325 Å
Mn ×2 at 0.3333 0.6667 0.2500; neighbours 5 O at 1.82–1.95 Å
Al ×2 at 0.0000 0.0000 0.0000; neighbours 6 O at 2.02 Å
O ×4 at 0.6667 0.3333 0.9223; neighbours 1 Mn at 1.95 Å, 3 Al at 2.02 Å
O ×2 at 0.0000 0.0000 0.7500; neighbours 3 Mn at 1.82 Å
Volume 48.6 Å³ per formula unit, formation energy -1210 kJ/mol
Same arrangement of atoms: AlWO3, AlFeO3, CoAlO3, AlVO3

MnAlO3
Space group Cmc2_1 (No. 36), 60 atoms in the conventional cell
Cell: a = 10.569 Å, b = 5.210 Å, c = 10.486 Å
Mn ×8 at 0.1655 0.8171 0.5077; neighbours 5 O at 1.86–2.12 Å
Mn ×4 at 0.5000 0.1858 0.9842; neighbours 5 O at 1.85–2.17 Å
Al ×8 at 0.3459 0.9887 0.7605; neighbours 6 O at 1.86–2.07 Å
Al ×4 at 0.0000 0.9721 0.2401; neighbours 5 O at 1.80–1.98 Å
O ×8 at 0.3289 0.0735 0.9529; neighbours 3 Mn at 1.91–2.12 Å, 1 Al at 2.07 Å
O ×4 at 0.5000 0.5676 0.0658; neighbours 1 Al at 1.89 Å, 3 Mn at 1.95–2.17 Å
O ×8 at 0.2858 0.7202 0.1778; neighbours 2 Al at 1.86–1.97 Å, 1 Mn at 1.87 Å
O ×4 at 0.0000 0.3713 0.6582; neighbours 1 Mn at 1.85 Å, 3 Al at 1.98–2.04 Å
O ×8 at 0.3773 0.6685 0.8360; neighbours 2 Al at 1.80–1.88 Å, 1 Mn at 1.86 Å
O ×4 at 0.0000 0.2959 0.3070; neighbours 3 Al at 1.83–2.04 Å, 1 Mn at 1.86 Å
Volume 48.1 Å³ per formula unit, formation energy -1241 kJ/mol

Mn2AlO4
Space group C2/c (No. 15), 28 atoms in the conventional cell
Cell: a = 8.178 Å, b = 8.207 Å, c = 5.875 Å, β = 132.69 °
Mn ×4 at 0.2500 0.2500 0.0000; neighbours 6 O at 1.93–2.27 Å
Mn ×4 at 0.5000 0.5000 0.5000; neighbours 6 O at 2.10–2.18 Å
Al ×4 at 0.5000 0.8866 0.2500; neighbours 4 O at 1.80 Å
O ×8 at 0.4770 0.7580 0.4763; neighbours 1 Al at 1.80 Å, 3 Mn at 1.95–2.27 Å
O ×8 at 0.7415 0.9853 0.9961; neighbours 1 Al at 1.80 Å, 3 Mn at 1.93–2.18 Å
Volume 72.5 Å³ per formula unit, formation energy -1694 kJ/mol

MnAlO3
Space group Pnma (No. 62), 20 atoms in the conventional cell
Cell: a = 4.884 Å, b = 8.131 Å, c = 4.801 Å
Mn ×4 at 0.0000 0.0000 0.0000; neighbours 6 O at 1.90–2.29 Å
Al ×4 at 0.5050 0.2500 0.9847; neighbours 4 O at 1.79 Å
O ×8 at 0.8263 0.9165 0.6608; neighbours 1 Al at 1.80 Å, 2 Mn at 1.90–1.96 Å
O ×4 at 0.8385 0.7500 0.1475; neighbours 2 Al at 1.79 Å, 2 Mn at 2.29 Å
Volume 47.7 Å³ per formula unit, formation energy -1255 kJ/mol

Mn2Al2O7
Space group Fd-3m (No. 227), 88 atoms in the conventional cell, origin choice 2
Cell: a = 9.245 Å
Mn ×16 at 0.0000 0.5000 0.0000; neighbours 6 O at 1.85 Å
Al ×16 at 0.0000 0.5000 0.5000; neighbours 8 O at 2.00–2.18 Å
O ×8 at 0.8750 0.8750 0.8750; neighbours 4 Al at 2.00 Å
O ×48 at 0.8750 0.3750 0.6554; neighbours 2 Mn at 1.85 Å, 2 Al at 2.18 Å
Volume 98.8 Å³ per formula unit, formation energy -2398 kJ/mol
Same arrangement of atoms: Sc2Si2O7, Y2W2O7, Y2Ir2O7, Eu2Zr2O7

MnAlO3
Space group Cmcm (No. 63), 60 atoms in the conventional cell
Cell: a = 9.257 Å, b = 5.388 Å, c = 11.445 Å
Mn ×8 at 0.1450 0.3130 0.2500; neighbours 5 O at 1.79–1.99 Å, 2 Mn at 2.69–2.71 Å
Mn ×4 at 0.5000 0.3768 0.2500; neighbours 5 O at 1.81–1.92 Å, 2 Mn at 2.71 Å
Al ×4 at 0.0000 0.5000 0.0000; neighbours 6 O at 1.95–2.11 Å
Al ×8 at 0.6643 0.5000 0.5000; neighbours 6 O at 1.96–2.07 Å
O ×4 at 0.0000 0.4645 0.7500; neighbours 3 Mn at 1.80–1.84 Å
O ×8 at 0.6845 0.4873 0.2500; neighbours 3 Mn at 1.79–1.84 Å
O ×8 at 0.5000 0.6487 0.5823; neighbours 1 Mn at 1.92 Å, 3 Al at 1.96–2.11 Å
O ×16 at 0.8406 0.3269 0.0763; neighbours 3 Al at 1.95–2.07 Å, 1 Mn at 1.99 Å
Volume 47.6 Å³ per formula unit, formation energy -1215 kJ/mol

* * *

Relaxed crystal structures (±0.03 eV per atom)

### Mn3AlO6
Space group P1 (No. 1), 40 atoms in the conventional cell
Cell: a = 5.774 Å, b = 5.878 Å, c = 14.498 Å, α = 87.16 °, β = 89.59 °, γ = 60.73 °
Mn ×1 at 0.8284 0.8509 0.3349; neighbours 6 O at 1.85–2.22 Å, 1 Mn at 2.81 Å
Mn ×1 at 0.1734 0.1524 0.6648; neighbours 6 O at 1.84–2.19 Å, 1 Mn at 2.81 Å
Mn ×1 at 0.4963 0.4957 0.9996; neighbours 6 O at 1.88–2.26 Å
Mn ×1 at 0.3212 0.3563 0.3332; neighbours 6 O at 1.87–2.26 Å, 1 Mn at 2.81 Å
Mn ×1 at 0.6857 0.6454 0.6674; neighbours 6 O at 1.87–2.26 Å, 1 Mn at 2.79 Å
Mn ×1 at 0.9942 0.9982 0.9992; neighbours 6 O at 1.87–2.16 Å
Mn ×1 at 0.5053 0.9998 0.5011; neighbours 6 O at 2.08–2.19 Å
Mn ×1 at 0.8508 0.3098 0.8256; neighbours 6 O at 1.89–2.39 Å, 1 Mn at 2.79 Å
Mn ×1 at 0.1457 0.6891 0.1732; neighbours 6 O at 1.89–2.34 Å, 1 Mn at 2.81 Å
Mn ×1 at 0.3146 0.8502 0.3357; neighbours 6 O at 1.81–2.00 Å, 1 Mn at 2.81 Å
Mn ×1 at 0.6869 0.1529 0.6642; neighbours 6 O at 1.83–2.14 Å, 1 Mn at 2.81 Å
Mn ×1 at 0.9955 0.4963 0.0006; neighbours 6 O at 1.88–2.26 Å
Al ×1 at 0.1803 0.6635 0.5542; neighbours 4 O at 1.78–1.83 Å
Al ×1 at 0.5038 0.9955 0.8692; neighbours 4 O at 1.75–1.82 Å
Al ×1 at 0.8291 0.3397 0.4453; neighbours 4 O at 1.74–1.82 Å
Al ×1 at 0.4853 0.9987 0.1303; neighbours 4 O at 1.79 Å
O ×1 at 0.1823 0.6906 0.4282; neighbours 1 Al at 1.83 Å, 3 Mn at 1.96–2.26 Å
O ×1 at 0.5184 0.9777 0.7490; neighbours 1 Al at 1.75 Å, 3 Mn at 2.09–2.13 Å
O ×1 at 0.8339 0.3165 0.0577; neighbours 3 Mn at 1.88 Å
O ×1 at 0.6563 0.1760 0.4048; neighbours 1 Al at 1.81 Å, 3 Mn at 1.96–2.12 Å
O ×1 at 0.9980 0.4516 0.7382; neighbours 3 Mn at 1.87–1.92 Å
O ×1 at 0.3097 0.8390 0.0904; neighbours 1 Al at 1.80 Å, 3 Mn at 1.95–2.26 Å
O ×1 at 0.1702 0.1715 0.4064; neighbours 1 Al at 1.82 Å, 3 Mn at 1.97–2.15 Å
O ×1 at 0.5639 0.4532 0.7397; neighbours 3 Mn at 1.88–1.94 Å
O ×1 at 0.8254 0.8316 0.0960; neighbours 1 Al at 1.79 Å, 3 Mn at 1.95–2.26 Å
O ×1 at 0.6591 0.6823 0.4062; neighbours 1 Al at 1.82 Å, 3 Mn at 1.96–2.19 Å
O ×1 at 0.9990 0.0092 0.7308; neighbours 3 Mn at 1.83–2.12 Å
O ×1 at 0.3288 0.3291 0.0803; neighbours 1 Al at 1.81 Å, 3 Mn at 2.02–2.34 Å
O ×1 at 0.3508 0.8261 0.5928; neighbours 1 Al at 1.78 Å, 3 Mn at 1.99–2.08 Å
O ×1 at 0.6804 0.1574 0.9099; neighbours 1 Al at 1.82 Å, 3 Mn at 2.00–2.22 Å
O ×1 at 0.0063 0.5495 0.2636; neighbours 3 Mn at 1.87–1.91 Å
O ×1 at 0.8405 0.3261 0.5657; neighbours 1 Al at 1.74 Å, 3 Mn at 2.14–2.26 Å
O ×1 at 0.1560 0.6767 0.9435; neighbours 3 Mn at 1.87 Å
O ×1 at 0.4650 0.0079 0.2538; neighbours 1 Al at 1.79 Å, 3 Mn at 1.92–2.18 Å
O ×1 at 0.8421 0.8227 0.5893; neighbours 1 Al at 1.79 Å, 3 Mn at 1.99–2.10 Å
O ×1 at 0.1659 0.1660 0.9079; neighbours 1 Al at 1.80 Å, 3 Mn at 1.97–2.22 Å
O ×1 at 0.4365 0.5601 0.2629; neighbours 3 Mn at 1.87–1.94 Å
O ×1 at 0.3466 0.3220 0.5904; neighbours 1 Al at 1.80 Å, 3 Mn at 2.00–2.15 Å
O ×1 at 0.6622 0.6685 0.9244; neighbours 1 Al at 1.82 Å, 3 Mn at 1.99–2.39 Å
O ×1 at 0.0061 0.9941 0.2693; neighbours 3 Mn at 1.81–2.15 Å
Volume 107.2 Å³ per formula unit, formation energy -23.14 eV per formula unit

### MnAl2Sb2P6O24
Space group R-3 (No. 148), 105 atoms in the conventional cell
Cell: a = 8.260 Å, c = 21.133 Å
Mn ×3 at 0.6667 0.3333 0.8333; neighbours 6 O at 2.29 Å
Al ×6 at 0.6667 0.3333 0.9774; neighbours 6 O at 1.83–1.92 Å
Sb ×6 at 0.3333 0.6667 0.8091; neighbours 6 O at 1.93 Å
P ×18 at 0.7177 0.0099 0.7483; neighbours 4 O at 1.48–1.56 Å
O ×18 at 0.6835 0.5161 0.9173; neighbours 1 P at 1.52 Å, 1 Al at 1.92 Å, 1 Mn at 2.29 Å
O ×18 at 0.2577 0.4487 0.7568; neighbours 1 P at 1.55 Å, 1 Sb at 1.93 Å
O ×18 at 0.8156 0.0063 0.6899; neighbours 1 P at 1.48 Å, 1 Al at 1.83 Å
O ×18 at 0.1115 0.5154 0.8595; neighbours 1 P at 1.56 Å, 1 Sb at 1.94 Å
Volume 416.3 Å³ per formula unit, formation energy -87.46 eV per formula unit

### Mn13Al4Si2Sb2O28
Space group C2/m (No. 12), 98 atoms in the conventional cell
Cell: a = 5.560 Å, b = 22.837 Å, c = 9.050 Å, β = 100.83 °
Mn ×8 at 0.2838 0.6459 0.8563; neighbours 5 O at 2.11–2.18 Å
Mn ×8 at 0.7225 0.9298 0.1500; neighbours 5 O at 2.01–2.41 Å
Mn ×4 at 0.5000 0.7870 0.5000; neighbours 6 O at 2.19–2.26 Å
Mn ×2 at 0.0000 0.0000 0.5000; neighbours 6 O at 2.23–2.27 Å
Mn ×4 at 0.5000 0.9273 0.5000; neighbours 6 O at 2.17–2.26 Å
Al ×8 at 0.2637 0.7849 0.8184; neighbours 4 O at 1.75–1.80 Å
Si ×4 at 0.7359 0.5000 0.1889; neighbours 4 O at 1.61–1.65 Å
Sb ×4 at 0.0000 0.8591 0.5000; neighbours 6 O at 1.97–2.02 Å
O ×8 at 0.8302 0.8483 0.1003; neighbours 1 Al at 1.75 Å, 3 Mn at 2.03–2.18 Å
O ×8 at 0.4169 0.7748 0.1473; neighbours 2 Al at 1.76 Å, 1 Mn at 2.12 Å
O ×4 at 0.9412 0.0000 0.1481; neighbours 1 Si at 1.61 Å, 2 Mn at 2.01 Å
O ×4 at 0.3144 0.0000 0.3719; neighbours 1 Si at 1.63 Å, 3 Mn at 2.17–2.27 Å
O ×8 at 0.3123 0.7072 0.3826; neighbours 1 Al at 1.80 Å, 1 Sb at 2.02 Å, 2 Mn at 2.20–2.26 Å
O ×8 at 0.1928 0.9222 0.6155; neighbours 1 Sb at 1.97 Å, 3 Mn at 2.09–2.23 Å
O ×8 at 0.3455 0.9412 0.1197; neighbours 1 Si at 1.65 Å, 3 Mn at 2.08–2.41 Å
O ×8 at 0.2626 0.8550 0.3802; neighbours 1 Sb at 1.98 Å, 3 Mn at 2.11–2.26 Å
Volume 564.3 Å³ per formula unit, formation energy -122.37 eV per formula unit

### Mn3Al2Si3O12
Space group Ia-3d (No. 230), 160 atoms in the conventional cell
Cell: a = 11.564 Å
Mn ×24 at 0.0000 0.2500 0.1250; neighbours 8 O at 2.24–2.39 Å
Al ×16 at 0.7500 0.2500 0.2500; neighbours 6 O at 1.89 Å
Si ×24 at 0.0000 0.2500 0.3750; neighbours 4 O at 1.63 Å
O ×96 at 0.8477 0.5349 0.0482; neighbours 1 Si at 1.63 Å, 1 Al at 1.89 Å, 2 Mn at 2.24–2.39 Å
Volume 193.3 Å³ per formula unit, formation energy -59.72 eV per formula unit
Same arrangement of atoms: Na3Fe2Ge3O12, Mg3Ga2Ge3O12, Ca3Bi2Ge3O12, Cd3Fe2Ge3O12